Crystal structure (calculated, from a machine-learned potential, ±0.7 kcal/mol per atom)

### Si16O32F
Space group P2_1 (No. 4), 98 atoms in the conventional cell
Cell: a = 7.403 Å, b = 18.349 Å, c = 14.151 Å, β = 99.10 °
Si ×2 at 0.9579 0.6600 0.8499; neighbours 4 O at 1.60 Å
Si ×2 at 0.0523 0.3402 0.6562; neighbours 4 O at 1.60–1.62 Å
Si ×2 at 0.3891 0.5014 0.8924; neighbours 4 O at 1.60–1.61 Å
Si ×2 at 0.6156 0.5049 0.6165; neighbours 4 O at 1.60 Å
Si ×2 at 0.3384 0.6535 0.9713; neighbours 4 O at 1.60 Å
Si ×2 at 0.6831 0.3513 0.5404; neighbours 4 O at 1.60–1.66 Å
Si ×2 at 0.6885 0.8433 0.0371; neighbours 4 O at 1.60 Å
Si ×2 at 0.3264 0.1578 0.4692; neighbours 4 O at 1.60–1.62 Å
Si ×2 at 0.4399 0.7061 0.6754; neighbours 3 O at 1.60 Å, 1 F at 1.60 Å
Si ×2 at 0.5780 0.2523 0.8582; neighbours 4 O at 1.61 Å
Si ×2 at 0.0574 0.6492 0.6397; neighbours 4 O at 1.60–1.62 Å
Si ×2 at 0.9288 0.3502 0.8577; neighbours 4 O at 1.60 Å
Si ×2 at 0.6018 0.7486 0.8672; neighbours 4 O at 1.60–1.62 Å
Si ×2 at 0.4184 0.2526 0.6432; neighbours 4 O at 1.60 Å
Si ×2 at 0.7839 0.5092 0.8307; neighbours 4 O at 1.60–1.61 Å
Si ×2 at 0.2238 0.4964 0.6772; neighbours 4 O at 1.60 Å
O ×2 at 0.8030 0.7188 0.8610; neighbours 2 Si at 1.60 Å
O ×2 at 0.2232 0.2882 0.6499; neighbours 2 Si at 1.60 Å
O ×2 at 0.4905 0.7633 0.7610; neighbours 2 Si at 1.60–1.62 Å
O ×2 at 0.5244 0.2313 0.7472; neighbours 2 Si at 1.60 Å
O ×2 at 0.9948 0.6623 0.7414; neighbours 2 Si at 1.60 Å
O ×2 at 0.9792 0.3266 0.7557; neighbours 2 Si at 1.61 Å
O ×2 at 0.3499 0.5665 0.9623; neighbours 2 Si at 1.61 Å
O ×2 at 0.6847 0.4371 0.5601; neighbours 2 Si at 1.60 Å
O ×2 at 0.5727 0.7116 0.5968; neighbours 2 Si at 1.60–1.62 Å
O ×2 at 0.4057 0.2917 0.8925; neighbours 2 Si at 1.61 Å
O ×2 at 0.6424 0.9267 0.0544; neighbours 2 Si at 1.60 Å
O ×2 at 0.3839 0.0753 0.4510; neighbours 2 Si at 1.61 Å
O ×2 at 0.3701 0.6786 0.0818; neighbours 2 Si at 1.61 Å
O ×2 at 0.6110 0.3364 0.4252; neighbours 1 Si at 1.66 Å
O ×2 at 0.1407 0.6818 0.9211; neighbours 2 Si at 1.60 Å
O ×2 at 0.8882 0.3210 0.5703; neighbours 2 Si at 1.61 Å
O ×2 at 0.7531 0.5160 0.7155; neighbours 2 Si at 1.61 Å
O ×2 at 0.2520 0.5064 0.7918; neighbours 2 Si at 1.61 Å
O ×2 at 0.2278 0.7023 0.6301; neighbours 2 Si at 1.60–1.62 Å
O ×2 at 0.7470 0.3082 0.8743; neighbours 2 Si at 1.60 Å
O ×2 at 0.8959 0.5792 0.8756; neighbours 2 Si at 1.60 Å
O ×2 at 0.1067 0.4243 0.6477; neighbours 2 Si at 1.60 Å
O ×2 at 0.8913 0.6687 0.5562; neighbours 2 Si at 1.60 Å
O ×2 at 0.0943 0.3291 0.9408; neighbours 2 Si at 1.61 Å
O ×2 at 0.5946 0.5043 0.8710; neighbours 2 Si at 1.60 Å
O ×2 at 0.4148 0.4869 0.6386; neighbours 2 Si at 1.60 Å
O ×2 at 0.4958 0.6884 0.9197; neighbours 2 Si at 1.60 Å
O ×2 at 0.5390 0.3109 0.5952; neighbours 2 Si at 1.60 Å
O ×2 at 0.1148 0.5656 0.6276; neighbours 2 Si at 1.61 Å
O ×2 at 0.8995 0.4368 0.8616; neighbours 2 Si at 1.60 Å
O ×2 at 0.6154 0.8232 0.9270; neighbours 2 Si at 1.61 Å
O ×2 at 0.3914 0.1799 0.5790; neighbours 2 Si at 1.60 Å
F ×2 at 0.4833 0.6283 0.7257; neighbours 1 Si at 1.60 Å
Volume 949.1 Å³ per formula unit, formation energy −3487 kcal/mol